# Crystal structure (computed, ±0.03 eV/atom)

### Ba2GdMoO6
Space group I4/m (No. 87), 20 atoms in the conventional cell
Cell: a = 5.928 Å, c = 8.458 Å
Ba ×4 at 0.5000 0.0000 0.2500; neighbours 12 O at 2.83–3.14 Å
Gd ×2 at 0.5000 0.5000 0.5000; neighbours 6 O at 2.25 Å
Mo ×2 at 0.5000 0.5000 0.0000; neighbours 6 O at 1.96–1.98 Å
O ×4 at 0.0000 0.0000 0.2663; neighbours 1 Mo at 1.98 Å, 1 Gd at 2.25 Å, 4 Ba at 2.97 Å
O ×8 at 0.7936 0.7415 0.5000; neighbours 1 Mo at 1.96 Å, 1 Gd at 2.25 Å, 4 Ba at 2.83–3.14 Å
Volume 148.6 Å³ per formula unit, formation energy -3.046 eV/atom